## Crystal structures (computed, from a machine-learned potential, ±0.05 eV/atom)

### Cr2AlB2
Space group Cmmm (No. 65), 10 atoms in the conventional cell
Cell: a = 2.925 Å, b = 10.974 Å, c = 2.957 Å
Al ×2 at 0.5000 0.0000 0.5000; neighbours 2 B at 2.26 Å, 8 Cr at 2.63 Å, 4 Al at 2.92–2.96 Å
Cr ×4 at 0.5000 0.3534 0.0000; neighbours 6 B at 2.18 Å, 4 Al at 2.63 Å, 7 Cr at 2.70–3.22 Å
B ×4 at 0.5000 0.2060 0.5000; neighbours 2 B at 1.75 Å, 6 Cr at 2.18 Å, 1 Al at 2.26 Å
Volume 47.5 Å³ per formula unit, formation energy -0.420 eV/atom

### LiCuP3O9
Space group P-1 (No. 2), 56 atoms in the conventional cell
Cell: a = 9.320 Å, b = 9.389 Å, c = 9.446 Å, α = 106.80 °, β = 106.14 °, γ = 111.73 °
Li ×2 at 0.6523 0.0665 0.5021; neighbours 5 O at 1.96–2.12 Å
Li ×2 at 0.6394 0.8395 0.6816; neighbours 5 O at 2.02–2.33 Å
Cu ×2 at 0.0998 0.2908 0.2166; neighbours 6 O at 1.92–2.45 Å
Cu ×2 at 0.2589 0.7694 0.7162; neighbours 6 O at 1.92–2.45 Å
P ×2 at 0.4214 0.6638 0.2951; neighbours 4 O at 1.47–1.59 Å
P ×2 at 0.0078 0.3961 0.6487; neighbours 4 O at 1.49–1.58 Å
P ×2 at 0.8104 0.9131 0.0769; neighbours 4 O at 1.48–1.59 Å
P ×2 at 0.6849 0.5709 0.4084; neighbours 4 O at 1.48–1.59 Å
P ×2 at 0.9514 0.2159 0.8459; neighbours 4 O at 1.47–1.60 Å
P ×2 at 0.5186 0.1486 0.8995; neighbours 4 O at 1.47–1.58 Å
O ×2 at 0.5069 0.1753 0.5553; neighbours 1 P at 1.49 Å, 3 Li at 2.00–2.21 Å
O ×2 at 0.2115 0.9258 0.2938; neighbours 1 P at 1.48 Å, 2 Li at 1.96–2.02 Å
O ×2 at 0.9493 0.4264 0.3255; neighbours 1 P at 1.49 Å, 2 Cu at 1.95–2.45 Å
O ×2 at 0.4341 0.3867 0.7091; neighbours 2 P at 1.59 Å
O ×2 at 0.4425 0.9845 0.7489; neighbours 1 P at 1.50 Å, 1 Cu at 1.97 Å, 1 Li at 2.12 Å
O ×2 at 0.9578 0.2698 0.0115; neighbours 1 P at 1.47 Å, 1 Cu at 1.92 Å
O ×2 at 0.3901 0.6150 0.6439; neighbours 1 P at 1.48 Å, 1 Cu at 2.30 Å, 1 Li at 2.33 Å
O ×2 at 0.8447 0.6413 0.3682; neighbours 2 P at 1.58 Å
O ×2 at 0.1068 0.1825 0.8463; neighbours 2 P at 1.58 Å
O ×2 at 0.9906 0.6200 0.1899; neighbours 2 P at 1.57–1.60 Å
O ×2 at 0.6378 0.1710 0.0537; neighbours 1 P at 1.47 Å, 1 Cu at 1.92 Å
O ×2 at 0.2639 0.3120 0.4183; neighbours 1 P at 1.50 Å, 1 Cu at 1.99 Å, 1 Li at 2.09 Å
O ×2 at 0.2642 0.5159 0.2609; neighbours 1 P at 1.47 Å, 1 Cu at 1.93 Å
O ×2 at 0.7899 0.8696 0.9061; neighbours 1 P at 1.48 Å, 1 Li at 2.06 Å, 1 Cu at 2.34 Å
O ×2 at 0.3702 0.1816 0.9223; neighbours 2 P at 1.58 Å
O ×2 at 0.0972 0.9039 0.8003; neighbours 1 P at 1.50 Å, 2 Cu at 1.98–2.45 Å
O ×2 at 0.1582 0.7436 0.4925; neighbours 1 P at 1.49 Å, 1 Cu at 1.96 Å, 1 Li at 1.97 Å
O ×2 at 0.6149 0.3024 0.8637; neighbours 2 P at 1.58 Å
Volume 165.7 Å³ per formula unit, formation energy -2.286 eV/atom

### YbNd2S4
Space group I-42d (No. 122), 28 atoms in the conventional cell
Cell: a = 8.437 Å, c = 8.463 Å
Yb ×4 at 0.5000 0.0000 0.7500; neighbours 8 S at 2.83–3.04 Å
Nd ×8 at 0.3717 0.7500 0.1250; neighbours 8 S at 2.83–3.04 Å
S ×16 at 0.6777 0.5738 0.1967; neighbours 2 Yb at 2.83–3.04 Å, 4 Nd at 2.83–3.04 Å
Volume 150.6 Å³ per formula unit, formation energy -2.421 eV/atom
Same arrangement of atoms: PbLa2Se4, SrPr2S4, CaTb2S4, Pr2USe4

### BaPb3N8O24
Space group R-3 (No. 148), 108 atoms in the conventional cell
Cell: a = 11.059 Å, c = 13.668 Å
Ba ×3 at 0.3333 0.6667 0.1667; neighbours 12 O at 2.84–2.90 Å
Pb ×9 at 0.8333 0.6667 0.1667; neighbours 12 O at 2.70–2.86 Å
N ×18 at 0.5684 0.6257 0.2858; neighbours 3 O at 1.25 Å
N ×6 at 0.3333 0.6667 0.8220; neighbours 3 O at 1.25 Å
O ×18 at 0.3930 0.7972 0.8220; neighbours 1 N at 1.25 Å, 2 Pb at 2.73–2.85 Å
O ×18 at 0.1483 0.5409 0.3265; neighbours 1 N at 1.25 Å, 1 Pb at 2.79 Å, 1 Ba at 2.84 Å
O ×18 at 0.3990 0.0506 0.3312; neighbours 1 N at 1.25 Å, 2 Pb at 2.74–2.86 Å
O ×18 at 0.0750 0.4059 0.1994; neighbours 1 N at 1.25 Å, 1 Pb at 2.70 Å, 1 Ba at 2.90 Å
Volume 482.5 Å³ per formula unit, formation energy -0.701 eV/atom

### La3Ru2Ga2
Space group P2_1/m (No. 11), 42 atoms in the conventional cell
Cell: a = 5.809 Å, b = 13.950 Å, c = 12.083 Å, β = 97.59 °
La ×4 at 0.2818 0.4065 0.2360; neighbours 4 Ru at 2.89–3.17 Å, 5 Ga at 3.17–3.51 Å, 9 La at 3.56–5.11 Å
La ×4 at 0.3231 0.9047 0.4382; neighbours 4 Ru at 2.87–3.23 Å, 5 Ga at 3.17–3.68 Å, 9 La at 3.57–4.99 Å
La ×4 at 0.5465 0.9026 0.1032; neighbours 4 Ru at 2.88–3.16 Å, 5 Ga at 3.19–3.53 Å, 9 La at 3.56–5.11 Å
La ×2 at 0.0277 0.7500 0.0037; neighbours 5 Ga at 3.06–3.49 Å, 4 Ru at 3.11–3.15 Å, 8 La at 3.75–4.38 Å
La ×2 at 0.1652 0.7500 0.6774; neighbours 5 Ga at 3.09–3.45 Å, 4 Ru at 3.19–3.30 Å, 8 La at 3.65–4.25 Å
La ×2 at 0.8329 0.7500 0.3417; neighbours 5 Ga at 3.07–3.53 Å, 4 Ru at 3.08–3.33 Å, 8 La at 3.64–4.38 Å
Ga ×4 at 0.1627 0.9975 0.6705; neighbours 4 Ru at 2.63–2.68 Å, 8 La at 3.21–3.68 Å
Ga ×2 at 0.2916 0.7500 0.2410; neighbours 2 Ru at 2.63 Å, 7 La at 3.07–3.22 Å
Ga ×2 at 0.4838 0.7500 0.9030; neighbours 2 Ru at 2.65 Å, 7 La at 3.06–3.23 Å
Ga ×2 at 0.6517 0.7500 0.5703; neighbours 2 Ru at 2.62 Å, 7 La at 3.08–3.26 Å
Ga ×2 at 0.0000 0.0000 0.0000; neighbours 4 Ru at 2.55–2.60 Å, 8 La at 3.35–3.53 Å
Ru ×4 at 0.0653 0.9097 0.1845; neighbours 3 Ga at 2.55–2.67 Å, 6 La at 2.89–3.33 Å, 1 Ru at 3.09 Å
Ru ×4 at 0.1457 0.4088 0.4805; neighbours 3 Ga at 2.62–2.68 Å, 6 La at 2.87–3.30 Å, 1 Ru at 3.13 Å
Ru ×4 at 0.2431 0.9110 0.8658; neighbours 3 Ga at 2.60–2.65 Å, 6 La at 2.88–3.19 Å, 1 Ru at 3.09 Å
Volume 161.8 Å³ per formula unit, formation energy -0.458 eV/atom

### Li9Co5Mn2O16
Space group Pm (No. 6), 32 atoms in the conventional cell
Cell: a = 8.050 Å, b = 2.824 Å, c = 11.516 Å, β = 90.86 °
Li ×1 at 0.7425 0.0000 0.1211; neighbours 6 O at 1.96–2.18 Å
Li ×1 at 0.2516 0.0000 0.3682; neighbours 6 O at 2.04–2.14 Å
Li ×1 at 0.7574 0.0000 0.6249; neighbours 6 O at 1.96–2.28 Å
Li ×1 at 0.5077 0.5000 0.9933; neighbours 6 O at 1.99–2.20 Å
Li ×1 at 0.9951 0.5000 0.2510; neighbours 6 O at 2.08–2.15 Å
Li ×1 at 0.5052 0.5000 0.4998; neighbours 6 O at 2.04–2.17 Å
Li ×1 at 0.2583 0.0000 0.8827; neighbours 6 O at 1.90–2.25 Å
Li ×1 at 0.9855 0.5000 0.7564; neighbours 6 O at 1.91–2.23 Å
Li ×1 at 0.7508 0.0000 0.8826; neighbours 6 O at 2.01–2.14 Å
Mn ×1 at 0.9943 0.5000 0.0022; neighbours 6 O at 1.78–1.99 Å
Mn ×1 at 0.2459 0.0000 0.6227; neighbours 6 O at 1.84–1.94 Å
Co ×1 at 0.5000 0.5000 0.2508; neighbours 6 O at 1.91 Å
Co ×1 at 0.9963 0.5000 0.4951; neighbours 6 O at 1.90–1.94 Å
Co ×1 at 0.5311 0.5000 0.7568; neighbours 6 O at 1.76–2.38 Å
Co ×1 at 0.2524 0.0000 0.1278; neighbours 6 O at 1.90–1.93 Å
Co ×1 at 0.7481 0.0000 0.3732; neighbours 6 O at 1.91–1.93 Å
O ×1 at 0.0131 0.0000 0.1185; neighbours 1 Co at 1.93 Å, 2 Mn at 1.95 Å, 3 Li at 2.09–2.18 Å
O ×1 at 0.5105 0.0000 0.3640; neighbours 3 Co at 1.91 Å, 3 Li at 2.09–2.11 Å
O ×1 at 0.0071 0.0000 0.6072; neighbours 2 Co at 1.91 Å, 1 Mn at 1.93 Å, 3 Li at 2.02–2.23 Å
O ×1 at 0.7733 0.5000 0.0056; neighbours 1 Mn at 1.78 Å, 5 Li at 1.96–2.14 Å
O ×1 at 0.2613 0.5000 0.2411; neighbours 3 Co at 1.92 Å, 3 Li at 2.04–2.15 Å
O ×1 at 0.7609 0.5000 0.4854; neighbours 3 Co at 1.90–1.92 Å, 3 Li at 2.07–2.14 Å
O ×1 at 0.4937 0.0000 0.8713; neighbours 4 Li at 1.90–2.07 Å, 2 Co at 1.96 Å
O ×1 at 0.2375 0.5000 0.7308; neighbours 2 Mn at 1.88 Å, 3 Li at 2.05–2.25 Å, 1 Co at 2.38 Å
O ×1 at 0.4882 0.0000 0.1392; neighbours 3 Co at 1.90 Å, 3 Li at 2.06–2.20 Å
O ×1 at 0.9873 0.0000 0.3830; neighbours 3 Co at 1.91 Å, 3 Li at 2.08–2.14 Å
O ×1 at 0.4741 0.0000 0.6250; neighbours 1 Mn at 1.84 Å, 3 Li at 2.04–2.28 Å, 2 Co at 2.12 Å
O ×1 at 0.2413 0.5000 0.0164; neighbours 2 Co at 1.91 Å, 1 Mn at 1.99 Å, 3 Li at 2.09–2.16 Å
O ×1 at 0.7374 0.5000 0.2618; neighbours 3 Co at 1.91 Å, 3 Li at 2.08–2.15 Å
O ×1 at 0.2365 0.5000 0.5066; neighbours 1 Co at 1.94 Å, 2 Mn at 1.94 Å, 3 Li at 2.13–2.17 Å
O ×1 at 0.0070 0.0000 0.8925; neighbours 2 Mn at 1.90 Å, 4 Li at 2.03–2.11 Å
O ×1 at 0.7485 0.5000 0.7431; neighbours 1 Co at 1.76 Å, 5 Li at 1.91–2.14 Å
Volume 261.7 Å³ per formula unit, formation energy -1.880 eV/atom